## Relaxed crystal structure (computed, machine-learned potential, ±3 kJ/mol per atom)

Rb5Co2O4
Space group P-1 (No. 2), 22 atoms in the conventional cell
Cell: a = 6.929 Å, b = 9.172 Å, c = 9.515 Å, α = 61.57 °, β = 89.55 °, γ = 71.46 °
Rb ×2 at 0.9029 0.8324 0.7792; neighbours 4 O at 2.83–2.93 Å
Rb ×2 at 0.8986 0.4358 0.7804; neighbours 4 O at 2.83–2.91 Å
Rb ×2 at 0.7316 0.0491 0.0219; neighbours 5 O at 2.82–3.57 Å
Rb ×2 at 0.3784 0.3596 0.6324; neighbours 4 O at 2.78–3.46 Å
Rb ×2 at 0.6204 0.1667 0.3842; neighbours 4 O at 2.81–3.35 Å
Co ×2 at 0.6104 0.5780 0.0301; neighbours 3 O at 1.77–1.99 Å
Co ×2 at 0.9874 0.7893 0.4252; neighbours 2 O at 1.76 Å
O ×2 at 0.6888 0.7359 0.0470; neighbours 1 Co at 1.77 Å, 5 Rb at 2.82–2.88 Å
O ×2 at 0.2290 0.2085 0.4772; neighbours 1 Co at 1.76 Å, 5 Rb at 2.81–2.84 Å
O ×2 at 0.3149 0.6457 0.9479; neighbours 2 Co at 1.86–1.99 Å, 4 Rb at 2.83–2.90 Å
O ×2 at 0.8058 0.2052 0.6835; neighbours 1 Co at 1.76 Å, 7 Rb at 2.78–3.57 Å
Volume 248.4 Å³ per formula unit, formation energy -1362 kJ/mol


## Relaxed crystal structure (±0.03 eV/atom)

CoRe2O6
Space group P4_2/mnm (No. 136), 18 atoms in the conventional cell
Cell: a = 4.623 Å, c = 8.367 Å
Co ×2 at 0.0000 0.0000 0.0000; neighbours 6 O at 1.81–1.94 Å
Re ×4 at 0.0000 0.0000 0.3472; neighbours 6 O at 1.94–2.00 Å, 1 Re at 2.56 Å
O ×4 at 0.7234 0.2766 0.0000; neighbours 1 Co at 1.81 Å, 2 Re at 1.94 Å
O ×8 at 0.7032 0.2968 0.3317; neighbours 1 Co at 1.94 Å, 2 Re at 1.94–2.00 Å
Volume 89.4 Å³ per formula unit, formation energy -1.487 eV/atom
Same arrangement of atoms: FeRe2O6